# Relaxed crystal structures (calculated, from a machine-learned potential, ±0.03 eV per atom)

### Tl2Mn2O7
Space group Fd-3m (No. 227), 88 atoms in the conventional cell, origin choice 2
Cell: a = 9.857 Å
Mn ×16 at 0.7500 0.7500 0.0000; neighbours 6 O at 1.90 Å
Tl ×16 at 0.7500 0.7500 0.5000; neighbours 8 O at 2.13–2.44 Å
O ×8 at 0.6250 0.6250 0.6250; neighbours 4 Tl at 2.13 Å
O ×48 at 0.6250 0.9238 0.6250; neighbours 2 Mn at 1.90 Å, 2 Tl at 2.44 Å
Volume 119.7 Å³ per formula unit, formation energy -15.58 eV per formula unit

### Mg7Si4O16
Space group C2 (No. 5), 54 atoms in the conventional cell
Cell: a = 9.645 Å, b = 11.622 Å, c = 5.625 Å, β = 121.65 °
Mg ×4 at 0.2220 0.2464 0.5010; neighbours 6 O at 1.99–2.34 Å
Mg ×4 at 0.7853 0.5047 0.5563; neighbours 6 O at 2.00–2.15 Å
Mg ×2 at 0.0000 0.8543 0.0000; neighbours 6 O at 1.99–2.08 Å
Mg ×2 at 0.0000 0.1350 0.0000; neighbours 6 O at 2.05–2.17 Å
Mg ×2 at 0.0000 0.8609 0.5000; neighbours 6 O at 2.01–2.11 Å
Si ×4 at 0.1369 0.6292 0.8794; neighbours 4 O at 1.60–1.69 Å
Si ×4 at 0.8602 0.3748 0.1084; neighbours 4 O at 1.59–1.69 Å
O ×4 at 0.9861 0.2705 0.2275; neighbours 1 Si at 1.59 Å, 2 Mg at 1.99–2.08 Å
O ×4 at 0.0062 0.7351 0.7511; neighbours 1 Si at 1.63 Å, 3 Mg at 1.99–2.34 Å
O ×4 at 0.5275 0.4897 0.2646; neighbours 4 Mg at 2.08–2.17 Å
O ×4 at 0.0380 0.5013 0.7836; neighbours 2 Si at 1.69 Å, 1 Mg at 2.07 Å
O ×4 at 0.7634 0.6261 0.7863; neighbours 1 Si at 1.60 Å, 2 Mg at 2.00 Å
O ×4 at 0.2544 0.3785 0.7531; neighbours 1 Si at 1.65 Å, 3 Mg at 2.00–2.15 Å
O ×4 at 0.2513 0.6273 0.7431; neighbours 1 Si at 1.64 Å, 3 Mg at 2.05–2.09 Å
O ×4 at 0.7495 0.3767 0.7662; neighbours 1 Si at 1.64 Å, 3 Mg at 2.04–2.25 Å
Volume 268.4 Å³ per formula unit, formation energy -80.06 eV per formula unit

* * *

# Relaxed crystal structures (±5 kJ/mol per atom)

### Ta2CrRu
Space group Fm-3m (No. 225), 16 atoms in the conventional cell
Cell: a = 6.234 Å
Ta ×8 at 0.2500 0.2500 0.7500
Cr ×4 at 0.5000 0.0000 0.5000
Ru ×4 at 0.0000 0.0000 0.5000
Volume 60.6 Å³ per formula unit, formation energy -114 kJ/mol
Same arrangement of atoms: ScPd2Bi, MnNi2Al, MgPd2Sb, Hf2IrPd

---

### BaSrNb4O12
Space group Pm (No. 6), 18 atoms in the conventional cell
Cell: a = 5.642 Å, b = 5.619 Å, c = 7.932 Å, β = 90.23 °
Ba ×1 at 0.4907 0.5000 0.5044
Sr ×1 at 0.9812 0.0000 0.0071
Nb ×1 at 0.4769 0.0000 0.2570
Nb ×1 at 0.4785 0.0000 0.7616
Nb ×1 at 0.9788 0.5000 0.7617
Nb ×1 at 0.9780 0.5000 0.2578
O ×2 at 0.2568 0.2485 0.2401
O ×2 at 0.2582 0.2490 0.7512
O ×2 at 0.7602 0.7515 0.2429
O ×2 at 0.7608 0.7515 0.7486
O ×1 at 0.5075 0.0000 0.4952
O ×1 at 0.5181 0.0000 0.9969
O ×1 at 0.0087 0.5000 0.4956
O ×1 at 0.0094 0.5000 0.9970
Volume 251.4 Å³ per formula unit, formation energy -5259 kJ/mol